Crystal structures (computed, ±0.05 eV/atom)

### NaAgIn2
Space group Pm (No. 6), 4 atoms in the conventional cell
Cell: a = 3.139 Å, b = 4.796 Å, c = 5.935 Å, β = 98.05 °
Na ×1 at 0.3441 0.0000 0.2328; neighbours 8 In at 2.99–3.65 Å, 4 Ag at 3.12–3.68 Å, 2 Na at 3.14 Å
In ×1 at 0.7878 0.5000 0.0161; neighbours 4 In at 2.97–3.14 Å, 3 Ag at 3.09–3.32 Å, 4 Na at 3.13 Å
In ×1 at 0.7513 0.0000 0.7198; neighbours 4 Ag at 2.95–3.22 Å, 4 In at 2.97–3.14 Å, 4 Na at 2.99–3.65 Å
Ag ×1 at 0.1167 0.5000 0.5313; neighbours 7 In at 2.95–3.32 Å, 4 Na at 3.12–3.68 Å, 2 Ag at 3.14 Å
Volume 88.5 Å³ per formula unit, formation energy -0.034 eV/atom

### Sr2TiP2O9
Space group Cc (No. 9), 56 atoms in the conventional cell
Cell: a = 7.323 Å, b = 15.782 Å, c = 6.746 Å, β = 120.29 °
Sr ×4 at 0.9983 0.9573 0.7471; neighbours 11 O at 2.57–3.12 Å
Sr ×4 at 0.5008 0.8758 0.7496; neighbours 10 O at 2.50–3.29 Å
Ti ×4 at 0.2285 0.7538 0.9797; neighbours 6 O at 1.71–2.07 Å
P ×4 at 0.9997 0.5764 0.7497; neighbours 4 O at 1.51–1.57 Å
P ×4 at 0.9997 0.8370 0.2501; neighbours 4 O at 1.52–1.56 Å
O ×4 at 0.0024 0.7942 0.7546; neighbours 2 Ti at 1.71–2.07 Å, 1 Sr at 2.57 Å
O ×4 at 0.6208 0.8640 0.4628; neighbours 1 P at 1.57 Å, 1 Ti at 2.00 Å, 2 Sr at 2.50–2.85 Å
O ×4 at 0.3798 0.8650 0.0353; neighbours 1 P at 1.56 Å, 1 Ti at 2.01 Å, 2 Sr at 2.50–2.87 Å
O ×4 at 0.6642 0.9773 0.2366; neighbours 1 P at 1.51 Å, 4 Sr at 2.62–3.29 Å
O ×4 at 0.3364 0.9770 0.2656; neighbours 1 P at 1.51 Å, 4 Sr at 2.63–3.27 Å
O ×4 at 0.8429 0.7763 0.2709; neighbours 1 P at 1.55 Å, 1 Ti at 2.02 Å, 1 Sr at 2.70 Å
O ×4 at 0.1578 0.7772 0.2271; neighbours 1 P at 1.56 Å, 1 Ti at 2.02 Å, 1 Sr at 2.71 Å
O ×4 at 0.8900 0.8932 0.0379; neighbours 1 P at 1.52 Å, 3 Sr at 2.53–2.66 Å
O ×4 at 0.1096 0.8927 0.4632; neighbours 1 P at 1.52 Å, 3 Sr at 2.54–2.68 Å
Volume 168.3 Å³ per formula unit, formation energy -3.200 eV/atom

### CoBO3
Space group P1 (No. 1), 5 atoms in the conventional cell
Cell: a = 2.923 Å, b = 4.571 Å, c = 4.620 Å, α = 62.66 °, β = 84.20 °, γ = 83.64 °
Co ×1 at 0.9776 0.2134 0.1971; neighbours 5 O at 1.78–1.99 Å
B ×1 at 0.6087 0.5697 0.5727; neighbours 3 O at 1.37 Å
O ×1 at 0.5112 0.8869 0.3379; neighbours 1 B at 1.37 Å, 2 Co at 1.97 Å
O ×1 at 0.9168 0.3618 0.4949; neighbours 1 B at 1.38 Å, 1 Co at 1.78 Å
O ×1 at 0.4857 0.4682 0.8974; neighbours 1 B at 1.37 Å, 2 Co at 1.97–1.99 Å
Volume 54.4 Å³ per formula unit, formation energy -1.762 eV/atom

### K8Li9Fe4O16
Space group P1 (No. 1), 37 atoms in the conventional cell
Cell: a = 5.485 Å, b = 8.941 Å, c = 10.202 Å, α = 88.67 °, β = 81.86 °, γ = 89.24 °
K ×1 at 0.8289 0.9957 0.8791; neighbours 8 O at 2.62–3.40 Å
K ×1 at 0.8811 0.2815 0.3650; neighbours 9 O at 2.70–3.43 Å
K ×1 at 0.6618 0.4880 0.6459; neighbours 8 O at 2.60–3.50 Å
K ×1 at 0.6633 0.7160 0.1391; neighbours 8 O at 2.69–3.55 Å
K ×1 at 0.3385 0.2714 0.8551; neighbours 9 O at 2.64–3.43 Å
K ×1 at 0.3369 0.5107 0.3512; neighbours 7 O at 2.70–3.15 Å
K ×1 at 0.1258 0.7271 0.6401; neighbours 9 O at 2.68–3.35 Å
K ×1 at 0.1795 0.9953 0.1389; neighbours 8 O at 2.64–3.46 Å
Li ×1 at 0.9092 0.2368 0.6966; neighbours 4 O at 1.94–2.02 Å
Li ×1 at 0.8457 0.0122 0.5588; neighbours 4 O at 1.95–2.09 Å
Li ×1 at 0.7131 0.5180 0.9233; neighbours 4 O at 1.91–2.09 Å
Li ×1 at 0.5926 0.7475 0.8130; neighbours 4 O at 1.87–2.00 Å
Li ×1 at 0.5830 0.0311 0.3073; neighbours 4 O at 1.89–2.24 Å
Li ×1 at 0.4134 0.9784 0.7099; neighbours 4 O at 1.90–2.16 Å
Li ×1 at 0.4090 0.2548 0.1873; neighbours 4 O at 1.90–1.96 Å
Li ×1 at 0.2783 0.4856 0.0613; neighbours 4 O at 1.94–2.07 Å
Li ×1 at 0.0792 0.7652 0.3076; neighbours 4 O at 1.94–2.26 Å
Fe ×1 at 0.8199 0.2838 0.0541; neighbours 4 O at 1.79–1.81 Å
Fe ×1 at 0.6532 0.7941 0.4522; neighbours 4 O at 1.76–1.83 Å
Fe ×1 at 0.3238 0.1990 0.5465; neighbours 4 O at 1.76–1.84 Å
Fe ×1 at 0.1820 0.7184 0.9456; neighbours 4 O at 1.85–1.89 Å
O ×1 at 0.8457 0.3119 0.8768; neighbours 1 Fe at 1.81 Å, 2 Li at 1.95–2.01 Å, 4 K at 2.70–3.08 Å
O ×1 at 0.8793 0.7037 0.8860; neighbours 1 Fe at 1.85 Å, 2 Li at 1.87–1.91 Å, 4 K at 2.62–3.50 Å
O ×1 at 0.8537 0.9443 0.3781; neighbours 1 Fe at 1.83 Å, 3 Li at 1.89–2.09 Å, 3 K at 2.84–3.49 Å
O ×1 at 0.7836 0.6158 0.4144; neighbours 1 Fe at 1.77 Å, 1 Li at 2.26 Å, 6 K at 2.60–3.35 Å
O ×1 at 0.6101 0.1707 0.6197; neighbours 1 Fe at 1.84 Å, 3 Li at 1.96–2.16 Å, 4 K at 2.80–3.40 Å
O ×1 at 0.6518 0.8193 0.6276; neighbours 1 Fe at 1.81 Å, 3 Li at 1.97–2.09 Å, 4 K at 2.74–3.31 Å
O ×1 at 0.6794 0.1162 0.1285; neighbours 1 Fe at 1.80 Å, 2 Li at 1.96 Å, 4 K at 2.80–3.19 Å
O ×1 at 0.5934 0.4219 0.1101; neighbours 1 Fe at 1.79 Å, 3 Li at 1.91–2.09 Å, 4 K at 2.69–3.43 Å
O ×1 at 0.3981 0.5685 0.8728; neighbours 1 Fe at 1.87 Å, 3 Li at 1.92–2.07 Å, 4 K at 2.66–3.55 Å
O ×1 at 0.3399 0.8985 0.8852; neighbours 1 Fe at 1.89 Å, 2 Li at 1.90–2.00 Å, 5 K at 2.77–3.34 Å
O ×1 at 0.4025 0.2117 0.3715; neighbours 1 Fe at 1.78 Å, 2 Li at 1.90–1.96 Å, 4 K at 2.70–3.46 Å
O ×1 at 0.3974 0.8130 0.3657; neighbours 1 Fe at 1.76 Å, 2 Li at 1.98–2.24 Å, 4 K at 2.71–3.16 Å
O ×1 at 0.1403 0.3614 0.5767; neighbours 1 Fe at 1.76 Å, 1 Li at 1.97 Å, 6 K at 2.73–3.35 Å
O ×1 at 0.1267 0.0681 0.6472; neighbours 1 Fe at 1.80 Å, 3 Li at 1.94–1.97 Å, 3 K at 2.75–3.18 Å
O ×1 at 0.1217 0.2861 0.1028; neighbours 1 Fe at 1.80 Å, 2 Li at 1.91–2.00 Å, 3 K at 2.64–2.81 Å
O ×1 at 0.1592 0.6876 0.1305; neighbours 1 Fe at 1.89 Å, 2 Li at 1.94–2.02 Å, 4 K at 2.72–2.99 Å
Volume 495.1 Å³ per formula unit, formation energy -1.770 eV/atom

### Ba2MgTmNbO6
Space group R3m (No. 160), 33 atoms in the conventional cell
Cell: a = 5.838 Å, c = 17.356 Å
Ba ×3 at 0.6667 0.3333 0.0591; neighbours 9 O at 2.92 Å
Ba ×3 at 0.0000 0.0000 0.3014; neighbours 9 O at 2.51–3.02 Å
Tm ×3 at 0.3333 0.6667 0.1710; neighbours 6 O at 2.25–2.47 Å
Mg ×3 at 0.0000 0.0000 0.1330; neighbours 3 O at 1.94 Å
Nb ×3 at 0.6667 0.3333 0.3137; neighbours 6 O at 1.95–2.25 Å
O ×9 at 0.9960 0.4980 0.2557; neighbours 1 Nb at 1.95 Å, 1 Tm at 2.25 Å, 3 Ba at 2.92–3.02 Å
O ×9 at 0.1593 0.8407 0.0709; neighbours 1 Mg at 1.94 Å, 1 Nb at 2.25 Å, 1 Tm at 2.47 Å, 3 Ba at 2.51–2.93 Å
Volume 170.8 Å³ per formula unit, formation energy -2.773 eV/atom
Same arrangement of atoms: Ba2MgHoNbO6, Ba2MgDyNbO6, Ba2MgYNbO6, Ba2MgYbNbO6

### CdOs2N6O6
Space group R3m (No. 160), 45 atoms in the conventional cell
Cell: a = 6.995 Å, c = 14.094 Å
Cd ×3 at 0.3333 0.6667 0.1915; neighbours 2 N at 2.18–2.32 Å, 3 O at 2.41 Å
Os ×3 at 0.3333 0.6667 0.6227; neighbours 3 O at 1.74 Å, 4 N at 2.11–2.38 Å
Os ×3 at 0.3333 0.6667 0.9172; neighbours 1 N at 1.68 Å, 3 O at 1.74 Å
N ×3 at 0.3333 0.6667 0.3563; neighbours 1 N at 1.37 Å, 1 Cd at 2.32 Å
N ×9 at 0.8709 0.4355 0.1683; neighbours 1 N at 1.41 Å, 1 Os at 2.11 Å
N ×3 at 0.3333 0.6667 0.0366; neighbours 1 Os at 1.68 Å, 1 Cd at 2.18 Å
N ×3 at 0.3333 0.6667 0.4538; neighbours 4 N at 1.37–1.41 Å, 1 Os at 2.38 Å
O ×9 at 0.7277 0.8638 0.2113; neighbours 1 Os at 1.74 Å, 1 Cd at 2.41 Å
O ×9 at 0.9230 0.4615 0.3445; neighbours 1 Os at 1.74 Å
Volume 199.1 Å³ per formula unit, formation energy 0.609 eV/atom


Crystal structures (±0.07 eV/atom)

AgYbMo2O8
Space group I-4 (No. 82), 24 atoms in the conventional cell
Cell: a = 5.166 Å, c = 11.254 Å
Yb ×2 at 0.0000 0.5000 0.7500; neighbours 8 O at 2.35 Å
Ag ×2 at 0.0000 0.0000 0.5000; neighbours 8 O at 2.48–2.49 Å
Mo ×2 at 0.5000 0.5000 0.5000; neighbours 4 O at 1.78 Å
Mo ×2 at 0.5000 0.0000 0.7500; neighbours 4 O at 1.77 Å
O ×8 at 0.1662 0.7449 0.3300; neighbours 1 Mo at 1.77 Å, 1 Yb at 2.35 Å, 1 Ag at 2.48 Å
O ×8 at 0.6412 0.7439 0.4095; neighbours 1 Mo at 1.78 Å, 1 Yb at 2.35 Å, 1 Ag at 2.49 Å
Volume 150.2 Å³ per formula unit, formation energy -2.194 eV/atom
Same arrangement of atoms: NaNdMo2O8, NaCeMo2O8, LiYMo2O8, NaNdW2O8

U2MnAl3
Space group R-3m (No. 166), 18 atoms in the conventional cell
Cell: a = 5.346 Å, c = 13.420 Å
U ×6 at 0.6667 0.3333 0.2024; neighbours 9 Al at 3.12–3.20 Å, 3 Mn at 3.12 Å, 4 U at 3.23–3.52 Å
Mn ×3 at 0.3333 0.6667 0.1667; neighbours 6 Al at 2.72 Å, 6 U at 3.12 Å
Al ×9 at 0.5000 0.0000 0.0000; neighbours 4 Al at 2.67 Å, 2 Mn at 2.72 Å, 6 U at 3.12–3.20 Å
Volume 110.7 Å³ per formula unit, formation energy -0.247 eV/atom
Same arrangement of atoms: Sm2Fe3Ru, Be3Ti2Ga, Yb2Al3Ga, Eu2AgAl3

NpP
Space group Fm-3m (No. 225), 8 atoms in the conventional cell
Cell: a = 5.645 Å
Np ×4 at 0.0000 0.0000 0.5000; neighbours 6 P at 2.82 Å, 12 Np at 3.99 Å
P ×4 at 0.0000 0.0000 0.0000; neighbours 6 Np at 2.82 Å
Volume 45.0 Å³ per formula unit, formation energy -1.385 eV/atom
Same arrangement of atoms: TmSb, ScP, TcB, HoTe

CrH17N4Cl2O3
Space group P-1 (No. 2), 54 atoms in the conventional cell
Cell: a = 6.612 Å, b = 7.740 Å, c = 10.171 Å, α = 92.07 °, β = 107.01 °, γ = 105.40 °
Cr ×2 at 0.9851 0.9908 0.8492; neighbours 2 O at 1.97 Å, 4 N at 2.07 Å
H ×2 at 0.5307 0.3385 0.5945; neighbours 1 O at 0.97 Å
H ×2 at 0.7391 0.3983 0.5490; neighbours 1 O at 0.97 Å
H ×2 at 0.5977 0.3343 0.1547; neighbours 1 O at 0.97 Å
H ×2 at 0.6850 0.4338 0.3053; neighbours 1 O at 0.97 Å
H ×2 at 0.2501 0.8826 0.7306; neighbours 1 N at 1.02 Å
H ×2 at 0.1735 0.0502 0.6536; neighbours 1 N at 1.02 Å
H ×2 at 0.3599 0.0941 0.8056; neighbours 1 N at 1.02 Å
H ×2 at 0.6981 0.0813 0.6384; neighbours 1 N at 1.02 Å
H ×2 at 0.7518 0.8978 0.5872; neighbours 1 N at 1.02 Å
H ×2 at 0.5894 0.8803 0.6824; neighbours 1 N at 1.02 Å
H ×2 at 0.2813 0.9199 0.0436; neighbours 1 O at 0.97 Å
H ×2 at 0.1038 0.3327 0.2788; neighbours 1 N at 1.02 Å
H ×2 at 0.2370 0.3556 0.1659; neighbours 1 N at 1.02 Å
H ×2 at 0.9709 0.3351 0.1154; neighbours 1 N at 1.02 Å
H ×2 at 0.9334 0.7012 0.2481; neighbours 1 N at 1.02 Å
H ×2 at 0.7932 0.6616 0.0830; neighbours 1 N at 1.02 Å
H ×2 at 0.0610 0.6821 0.1349; neighbours 1 N at 1.02 Å
N ×2 at 0.2164 0.0017 0.7464; neighbours 3 H at 1.02 Å, 1 Cr at 2.08 Å
N ×2 at 0.7278 0.9629 0.6679; neighbours 3 H at 1.02 Å, 1 Cr at 2.07 Å
N ×2 at 0.0586 0.2684 0.8475; neighbours 3 H at 1.02 Å, 1 Cr at 2.07 Å
N ×2 at 0.9091 0.7104 0.8202; neighbours 3 H at 1.02 Å, 1 Cr at 2.08 Å
Cl ×2 at 0.8418 0.6806 0.4628
Cl ×2 at 0.6368 0.3391 0.9444
O ×2 at 0.6716 0.3163 0.6039; neighbours 2 H at 0.97 Å
O ×2 at 0.6101 0.3164 0.2506; neighbours 2 H at 0.97 Å
O ×2 at 0.7950 0.9874 0.9671; neighbours 1 H at 0.97 Å, 2 Cr at 1.97 Å
Volume 238.1 Å³ per formula unit, formation energy -0.788 eV/atom

CeSe2
Space group R3m (No. 160), 9 atoms in the conventional cell
Cell: a = 4.045 Å, c = 18.512 Å
Ce ×3 at 0.6667 0.3333 0.6662; neighbours 6 Se at 2.87 Å
Se ×3 at 0.3333 0.6667 0.4229; neighbours 3 Ce at 2.87 Å
Se ×3 at 0.0000 0.0000 0.5753; neighbours 3 Ce at 2.88 Å
Volume 87.5 Å³ per formula unit, formation energy -1.447 eV/atom

CoSc7Cl12
Space group R-3 (No. 148), 60 atoms in the conventional cell
Cell: a = 13.126 Å, c = 9.153 Å
Sc ×18 at 0.1233 0.1668 0.8542; neighbours 5 Cl at 2.58–2.71 Å
Sc ×3 at 0.0000 0.0000 0.5000; neighbours 6 Cl at 2.49 Å
Co ×3 at 0.0000 0.0000 0.0000
Cl ×18 at 0.1718 0.0471 0.6595; neighbours 3 Sc at 2.49–2.69 Å
Cl ×18 at 0.7477 0.6472 0.3229; neighbours 3 Sc at 2.58–2.71 Å
Volume 455.3 Å³ per formula unit, formation energy -2.052 eV/atom
Same arrangement of atoms: Tb7MnI12, Tb7PtI12, Tb7RhI12, Tb7RuI12